Isostructural J2Si3, J = La, Tb, Dy and Ho, Imm2 (No. 44) (computed, machine-learned potential, ±5 kJ/mol per atom)

La2Si3: a 4.011 Å; b 4.283 Å; c 14.274 Å; volume per formula unit 122.6 Å³; J–Si distance 3.09 Å; formation energy from the elements -320 kJ/mol. Tb2Si3: a 3.866 Å; b 4.001 Å; c 13.627 Å; volume per formula unit 105.4 Å³; J–Si distance 2.91 Å; formation energy from the elements -316 kJ/mol. Dy2Si3: a 3.855 Å; b 3.979 Å; c 13.587 Å; volume per formula unit 104.2 Å³; J–Si distance 2.90 Å; formation energy from the elements -312 kJ/mol. Ho2Si3: a 3.844 Å; b 3.955 Å; c 13.522 Å; volume per formula unit 102.8 Å³; J–Si distance 2.88 Å; formation energy from the elements -310 kJ/mol.


Isostructural T2SiO5, T = Eu, Dy, Er and Lu, C2/c (No. 15) (±3 kJ/mol per atom)

{"compound": "Eu2SiO5", "a (Å)": "14.535", "b (Å)": "6.818", "c (Å)": "10.588", "β (°)": "122.1", "volume per formula unit (Å³)": "111.1", "formation energy from the elements (kJ/mol)": "-2669"}
{"compound": "Dy2SiO5", "a (Å)": "14.405", "b (Å)": "6.731", "c (Å)": "10.430", "β (°)": "122.2", "volume per formula unit (Å³)": "106.9", "formation energy from the elements (kJ/mol)": "-2874"}
{"compound": "Er2SiO5", "a (Å)": "14.334", "b (Å)": "6.681", "c (Å)": "10.336", "β (°)": "122.3", "volume per formula unit (Å³)": "104.6", "formation energy from the elements (kJ/mol)": "-2900"}
{"compound": "Lu2SiO5", "a (Å)": "14.232", "b (Å)": "6.619", "c (Å)": "10.196", "β (°)": "122.2", "volume per formula unit (Å³)": "101.6", "formation energy from the elements (kJ/mol)": "-2901"}